Relaxed crystal structures (calculated, machine-learned potential, ±0.7 kcal/mol per atom)

MgCl2O6
Space group P1 (No. 1), 9 atoms in the conventional cell
Cell: a = 3.896 Å, b = 6.467 Å, c = 7.085 Å, α = 86.00 °, β = 79.91 °, γ = 80.54 °
Mg ×1 at 0.3842 0.9815 0.9847
Cl ×1 at 0.7165 0.2355 0.2401
Cl ×1 at 0.9217 0.7803 0.7524
O ×1 at 0.8324 0.0611 0.0627
O ×1 at 0.3078 0.7867 0.8132
O ×1 at 0.5640 0.7198 0.3782
O ×1 at 0.5877 0.3548 0.6866
O ×1 at 0.3487 0.2973 0.7985
O ×1 at 0.3369 0.7830 0.2836
Volume 173.2 Å³ per formula unit, formation energy -106 kcal/mol

Mg2ClO3
Space group P-1 (No. 2), 12 atoms in the conventional cell
Cell: a = 3.907 Å, b = 7.239 Å, c = 7.466 Å, α = 107.64 °, β = 90.03 °, γ = 94.19 °
Mg ×2 at 0.2363 0.3986 0.0987
Mg ×2 at 0.7389 0.4130 0.3715
Cl ×2 at 0.6011 0.8935 0.5443
O ×2 at 0.7230 0.3015 0.0684
O ×2 at 0.2362 0.4045 0.3658
O ×2 at 0.7537 0.5268 0.1433
Volume 100.3 Å³ per formula unit, formation energy -249 kcal/mol

Mg2ClO7
Space group P-1 (No. 2), 20 atoms in the conventional cell
Cell: a = 6.614 Å, b = 7.386 Å, c = 8.292 Å, α = 109.65 °, β = 109.32 °, γ = 98.79 °
Mg ×2 at 0.2938 0.8842 0.9293
Mg ×2 at 0.6146 0.6847 0.6922
Cl ×2 at 0.4868 0.2367 0.6858
O ×2 at 0.0111 0.6784 0.8748
O ×2 at 0.5783 0.8085 0.9341
O ×2 at 0.9557 0.8080 0.7960
O ×2 at 0.5031 0.9133 0.7974
O ×2 at 0.4750 0.3932 0.5804
O ×2 at 0.9544 0.2411 0.5805
O ×2 at 0.9888 0.1940 0.7107
Volume 171.9 Å³ per formula unit, formation energy -227 kcal/mol

Mg3Cl2O6
Space group P-1 (No. 2), 11 atoms in the conventional cell
Cell: a = 3.754 Å, b = 6.457 Å, c = 7.339 Å, α = 105.57 °, β = 103.43 °, γ = 90.02 °
Mg ×2 at 0.3977 0.1835 0.7191
Mg ×1 at 0.0000 0.0000 0.0000
Cl ×2 at 0.2407 0.1591 0.3715
O ×2 at 0.4945 0.1145 0.9879
O ×2 at 0.9220 0.2928 0.7623
O ×2 at 0.1317 0.4778 0.8270
Volume 166.3 Å³ per formula unit, formation energy -349 kcal/mol

Mg2PClO4
Space group Pna2_1 (No. 33), 32 atoms in the conventional cell
Cell: a = 10.901 Å, b = 7.879 Å, c = 4.791 Å
Mg ×4 at 0.3727 0.6638 0.5083
Mg ×4 at 0.6215 0.9022 0.0011
P ×4 at 0.8332 0.6203 0.9531
Cl ×4 at 0.0626 0.8783 0.2557
O ×4 at 0.7301 0.9594 0.3474
O ×4 at 0.7335 0.2786 0.3478
O ×4 at 0.6517 0.1197 0.7696
O ×4 at 0.9578 0.6227 0.7958
Volume 102.9 Å³ per formula unit, formation energy -527 kcal/mol

Rb12MgCl4O4
Space group Pm (No. 6), 21 atoms in the conventional cell
Cell: a = 7.546 Å, b = 10.625 Å, c = 8.099 Å, β = 91.11 °
Rb ×1 at 0.0681 0.5000 0.5427
Rb ×2 at 0.1767 0.2548 0.1829
Rb ×2 at 0.2416 0.7975 0.7387
Rb ×1 at 0.4276 0.5000 0.9283
Rb ×1 at 0.5706 0.0000 0.0158
Rb ×2 at 0.7014 0.6853 0.2690
Rb ×2 at 0.7571 0.7321 0.7610
Rb ×1 at 0.9230 0.0000 0.4181
Mg ×1 at 0.3960 0.0000 0.3974
Cl ×1 at 0.9816 0.5000 0.9711
Cl ×1 at 0.5095 0.5000 0.5390
Cl ×1 at 0.5778 0.0000 0.6431
Cl ×1 at 0.0039 0.0000 0.9717
O ×2 at 0.9908 0.7477 0.4829
O ×2 at 0.4869 0.7436 0.0019
Volume 649.2 Å³ per formula unit, formation energy -666 kcal/mol

RbMgCl3O6
Space group P1 (No. 1), 22 atoms in the conventional cell
Cell: a = 5.710 Å, b = 6.327 Å, c = 11.663 Å, α = 90.00 °, β = 94.40 °, γ = 98.67 °
Rb ×1 at 0.5367 0.7377 0.5435
Rb ×1 at 0.4315 0.6342 0.1865
Mg ×1 at 0.0168 0.0236 0.2981
Mg ×1 at 0.9356 0.7418 0.9016
Cl ×1 at 0.0082 0.5664 0.3571
Cl ×1 at 0.0145 0.5815 0.6650
Cl ×1 at 0.4061 0.5437 0.8818
Cl ×1 at 0.1362 0.1116 0.5651
Cl ×1 at 0.5508 0.1910 0.3422
Cl ×1 at 0.2518 0.0964 0.0568
O ×1 at 0.9373 0.7218 0.2465
O ×1 at 0.1914 0.5766 0.9521
O ×1 at 0.1485 0.1945 0.1606
O ×1 at 0.8548 0.7302 0.7385
O ×1 at 0.5495 0.0407 0.8163
O ×1 at 0.9387 0.0330 0.4656
O ×1 at 0.6497 0.1807 0.7594
O ×1 at 0.2708 0.3336 0.5351
O ×1 at 0.0484 0.0324 0.9597
O ×1 at 0.7039 0.1274 0.2460
O ×1 at 0.6338 0.6181 0.9648
O ×1 at 0.3565 0.9919 0.3584
Volume 207.6 Å³ per formula unit, formation energy -198 kcal/mol

MgTi2S2Cl12O2
Space group P1 (No. 1), 19 atoms in the conventional cell
Cell: a = 6.348 Å, b = 7.925 Å, c = 10.372 Å, α = 108.12 °, β = 90.84 °, γ = 112.34 °
Mg ×1 at 0.8163 0.6056 0.1335
Ti ×1 at 0.8890 0.7582 0.8429
Ti ×1 at 0.1161 0.2227 0.1533
S ×1 at 0.4811 0.0896 0.2869
S ×1 at 0.6207 0.9751 0.6956
Cl ×1 at 0.5709 0.4919 0.8192
Cl ×1 at 0.9977 0.7776 0.3478
Cl ×1 at 0.4767 0.2316 0.4845
Cl ×1 at 0.7844 0.8959 0.0782
Cl ×1 at 0.5093 0.7731 0.5075
Cl ×1 at 0.0399 0.3279 0.3611
Cl ×1 at 0.4013 0.5205 0.1552
Cl ×1 at 0.9915 0.6768 0.6432
Cl ×1 at 0.1782 0.0843 0.9101
Cl ×1 at 0.8136 0.2894 0.0480
Cl ×1 at 0.9191 0.1570 0.6589
Cl ×1 at 0.1181 0.6768 0.9595
O ×1 at 0.6799 0.8808 0.7841
O ×1 at 0.3139 0.1314 0.2028
Volume 453.4 Å³ per formula unit, formation energy -610 kcal/mol